LaXGe3, X = Fe, Ru and Os, space group I4mm (No. 107) (computed, machine-learned potential, ±0.05 eV per atom)

LaFeGe3: a 4.325 Å; c 9.969 Å; volume per formula unit 93.3 Å³; formation energy -2.74 eV per formula unit. LaRuGe3: a 4.391 Å; c 10.142 Å; volume per formula unit 97.8 Å³; formation energy -3.30 eV per formula unit. LaOsGe3: a 4.413 Å; c 10.150 Å; volume per formula unit 98.8 Å³; formation energy -2.73 eV per formula unit.


LaQSi3, Q = Co, Rh and Ir, space group I4mm (No. 107) (±1.2 kcal/mol per atom)

| compound | a (Å) | c (Å) | volume per formula unit (Å³) | Q–Si distance (Å) | formation energy (kcal/mol) |
| --- | --- | --- | --- | --- | --- |
| LaCoSi3 | 4.163 | 9.638 | 83.5 | 2.28 | -75 |
| LaRhSi3 | 4.252 | 9.800 | 88.6 | 2.37 | -96 |
| LaIrSi3 | 4.263 | 9.811 | 89.2 | 2.37 | -97 |